Crystal structures (computed, ±0.03 eV/atom)

### Eu3AuO6
Space group P-1 (No. 2), 10 atoms in the conventional cell
Cell: a = 3.669 Å, b = 5.576 Å, c = 7.030 Å, α = 90.69 °, β = 102.98 °, γ = 91.02 °
Eu ×2 at 0.6116 0.5284 0.7667
Eu ×1 at 0.0000 0.0000 0.5000
Au ×1 at 0.0000 0.0000 0.0000
O ×2 at 0.1599 0.3031 0.8876
O ×2 at 0.8718 0.2056 0.2073
O ×2 at 0.4824 0.7445 0.4771
Volume 140.1 Å³ per formula unit, formation energy -2.692 eV/atom

### LiSr4Mn2Ga2O10
Space group C2/m (No. 12), 38 atoms in the conventional cell
Cell: a = 7.909 Å, b = 8.020 Å, c = 8.913 Å, β = 116.27 °
Sr ×8 at 0.1468 0.2647 0.7923
Li ×2 at 0.0000 0.5000 0.5000
Mn ×2 at 0.0000 0.5000 0.0000
Mn ×2 at 0.5000 0.5000 0.0000
Ga ×4 at 0.6771 0.5000 0.5065
O ×4 at 0.7264 0.5000 0.9751
O ×4 at 0.0000 0.7620 0.0000
O ×4 at 0.8943 0.5000 0.7016
O ×4 at 0.2727 0.5000 0.6733
O ×4 at 0.0000 0.1649 0.5000
Volume 253.5 Å³ per formula unit, formation energy -2.629 eV/atom

### MgIn2Te4
Space group I-42m (No. 121), 14 atoms in the conventional cell
Cell: a = 6.184 Å, c = 12.502 Å
Mg ×2 at 0.5000 0.5000 0.0000
In ×4 at 0.5000 0.0000 0.2500
Te ×8 at 0.2745 0.7255 0.3875
Volume 239.0 Å³ per formula unit, formation energy -0.600 eV/atom